# Relaxed crystal structure (calculated, ±5 kJ/mol per atom)

VSiGe
Space group P3_212 (No. 153), 9 atoms in the conventional cell
Cell: a = 4.664 Å, c = 6.468 Å
V ×3 at 0.1685 0.8315 0.1667
Si ×3 at 0.5023 0.4977 0.1667
Ge ×3 at 0.8312 0.1688 0.1667
Volume 40.6 Å³ per formula unit, formation energy -82 kJ/mol


# Relaxed crystal structures (±1.2 kcal/mol per atom)

V10Si3Ge3
Space group Fmm2 (No. 42), 64 atoms in the conventional cell
Cell: a = 4.803 Å, b = 13.360 Å, c = 13.390 Å
V ×8 at 0.0000 0.6738 0.0968
V ×8 at 0.0000 0.8245 0.4034
V ×8 at 0.5000 0.9013 0.3264
V ×8 at 0.5000 0.5982 0.1718
V ×8 at 0.7484 0.5000 0.0021
Si ×4 at 0.0000 0.5000 0.1655
Si ×8 at 0.0000 0.6646 0.4996
Ge ×8 at 0.7500 0.7500 0.2496
Ge ×4 at 0.0000 0.0000 0.3349
Volume 214.8 Å³ per formula unit, formation energy -175 kcal/mol

---

V10Si3Ge3
Space group P-62m (No. 189), 16 atoms in the conventional cell
Cell: a = 7.185 Å, c = 4.871 Å
V ×4 at 0.6667 0.3333 0.7535
V ×3 at 0.7467 0.7467 0.5000
V ×3 at 0.2267 0.2267 0.0000
Si ×3 at 0.6017 0.6017 0.0000
Ge ×3 at 0.3913 0.3913 0.5000
Volume 217.7 Å³ per formula unit, formation energy -164 kcal/mol
Same arrangement of atoms: Zr10Ga3Sb3, Zr10Al3Sb3, Hf10Al3Si3, Mn10Si3Ge3

---

W10Si5Ge
Space group I422 (No. 97), 32 atoms in the conventional cell
Cell: a = 9.630 Å, c = 4.966 Å
Si ×8 at 0.1679 0.6679 0.7500
Si ×2 at 0.5000 0.5000 0.5000
Ge ×2 at 0.5000 0.5000 0.0000
W ×16 at 0.7263 0.5758 0.7475
W ×4 at 0.0000 0.5000 0.5000
Volume 230.3 Å³ per formula unit, formation energy -29 kcal/mol
Same arrangement of atoms: Ti10CrSb5, Hf10VSb5, La10ZnPb5

---

Y10Si3Ge3
Space group P-62m (No. 189), 16 atoms in the conventional cell
Cell: a = 8.427 Å, c = 6.356 Å
Y ×4 at 0.3333 0.6667 0.7520
Y ×3 at 0.0000 0.7581 0.5000
Y ×3 at 0.0000 0.2419 0.0000
Si ×3 at 0.0000 0.6053 0.0000
Ge ×3 at 0.0000 0.3950 0.5000
Volume 390.8 Å³ per formula unit, formation energy -321 kcal/mol
Same arrangement of atoms: Tb10Si3Sb3